## Crystal structures (computed, ±6 kJ/mol per atom)

Li7MnP4O14F
Space group Cc (No. 9), 108 atoms in the conventional cell
Cell: a = 9.903 Å, b = 8.217 Å, c = 13.839 Å, β = 98.04 °
Li ×4 at 0.1895 0.7406 0.1883; neighbours 4 O at 2.00–2.08 Å
Li ×4 at 0.0730 0.2892 0.1663; neighbours 1 F at 1.85 Å, 3 O at 1.91–1.99 Å
Li ×4 at 0.0207 0.0794 0.5025; neighbours 5 O at 2.00–2.41 Å
Li ×4 at 0.9046 0.6026 0.1868; neighbours 1 F at 1.88 Å, 4 O at 1.89–2.27 Å
Li ×4 at 0.8334 0.2443 0.0082; neighbours 3 O at 1.89–2.05 Å
Li ×4 at 0.7445 0.7285 0.0298; neighbours 3 O at 1.93–2.06 Å, 1 F at 1.99 Å
Li ×4 at 0.6971 0.5839 0.2874; neighbours 1 F at 1.86 Å, 3 O at 2.04–2.23 Å
Mn ×4 at 0.2226 0.5023 0.3449; neighbours 6 O at 2.10–2.22 Å
P ×4 at 0.4002 0.4827 0.1631; neighbours 4 O at 1.50–1.63 Å
P ×4 at 0.0735 0.5537 0.0228; neighbours 4 O at 1.50–1.61 Å
P ×4 at 0.0197 0.8311 0.3463; neighbours 4 O at 1.51–1.63 Å
P ×4 at 0.9332 0.3158 0.3439; neighbours 4 O at 1.51–1.60 Å
O ×4 at 0.2663 0.5149 0.2007; neighbours 1 P at 1.51 Å, 1 Li at 2.00 Å, 1 Mn at 2.10 Å
O ×4 at 0.1380 0.7226 0.0394; neighbours 1 P at 1.53 Å, 3 Li at 2.02–2.06 Å
O ×4 at 0.1760 0.5597 0.4869; neighbours 1 P at 1.51 Å, 1 Li at 1.93 Å, 1 Mn at 2.13 Å
O ×4 at 0.0738 0.3049 0.3098; neighbours 1 P at 1.53 Å, 2 Li at 1.99–2.23 Å, 1 Mn at 2.20 Å
O ×4 at 0.0670 0.6828 0.2938; neighbours 1 P at 1.53 Å, 2 Li at 2.08–2.13 Å, 1 Mn at 2.18 Å
O ×4 at 0.0027 0.4832 0.1026; neighbours 1 P at 1.50 Å, 2 Li at 1.89 Å
O ×4 at 0.0131 0.9693 0.2607; neighbours 2 P at 1.63 Å, 1 Li at 2.04 Å
O ×4 at 0.9434 0.1258 0.1062; neighbours 1 P at 1.51 Å, 3 Li at 1.89–2.41 Å
O ×4 at 0.9115 0.8252 0.1099; neighbours 1 P at 1.50 Å, 3 Li at 2.02–2.12 Å
O ×4 at 0.9485 0.4386 0.4344; neighbours 2 P at 1.60–1.61 Å
O ×4 at 0.8914 0.1587 0.3880; neighbours 1 P at 1.51 Å, 1 Li at 2.00 Å, 1 Mn at 2.13 Å
O ×4 at 0.8766 0.8051 0.3733; neighbours 1 P at 1.53 Å, 1 Li at 2.01 Å, 1 Mn at 2.22 Å
O ×4 at 0.8265 0.3907 0.2680; neighbours 1 P at 1.51 Å, 3 Li at 2.04–2.27 Å
O ×4 at 0.6188 0.4036 0.4273; neighbours 1 P at 1.51 Å, 2 Li at 2.06–2.10 Å
F ×4 at 0.7171 0.6479 0.1610; neighbours 4 Li at 1.85–1.99 Å
Volume 278.8 Å³ per formula unit, formation energy -6834 kJ/mol

Pu2AuSb
Space group Fm-3m (No. 225), 16 atoms in the conventional cell
Cell: a = 7.379 Å
Pu ×8 at 0.2500 0.2500 0.2500; neighbours 4 Au at 3.20 Å, 4 Sb at 3.20 Å, 6 Pu at 3.69 Å
Sb ×4 at 0.0000 0.0000 0.0000; neighbours 8 Pu at 3.20 Å
Au ×4 at 0.5000 0.5000 0.5000; neighbours 8 Pu at 3.20 Å
Volume 100.4 Å³ per formula unit, formation energy -278 kJ/mol
Same arrangement of atoms: ReIn2B, Th2BiTe, Er2ZnTl, LiYb2In

CaCr2P4O14
Space group P1 (No. 1), 21 atoms in the conventional cell
Cell: a = 6.245 Å, b = 6.282 Å, c = 6.885 Å, α = 64.96 °, β = 86.49 °, γ = 82.10 °
Ca ×1 at 0.3096 0.3506 0.5969; neighbours 9 O at 2.18–3.12 Å
Cr ×1 at 0.8588 0.9178 0.7121; neighbours 6 O at 1.94–2.05 Å
Cr ×1 at 0.1468 0.0721 0.2893; neighbours 6 O at 1.93–2.10 Å
P ×1 at 0.8901 0.3407 0.8563; neighbours 4 O at 1.51–1.56 Å
P ×1 at 0.1040 0.6542 0.1526; neighbours 4 O at 1.50–1.59 Å
P ×1 at 0.3752 0.7875 0.7513; neighbours 4 O at 1.47–1.57 Å
P ×1 at 0.6291 0.2047 0.2655; neighbours 4 O at 1.47–1.59 Å
O ×1 at 0.1005 0.2065 0.9791; neighbours 1 P at 1.54 Å, 1 Cr at 1.96 Å, 1 Ca at 2.71 Å
O ×1 at 0.9052 0.7806 0.0200; neighbours 1 P at 1.50 Å, 1 Cr at 1.94 Å
O ×1 at 0.8369 0.2319 0.7104; neighbours 1 P at 1.51 Å, 1 Cr at 1.95 Å, 1 Ca at 3.12 Å
O ×1 at 0.1610 0.7501 0.3089; neighbours 1 P at 1.52 Å, 1 Cr at 1.96 Å, 1 Ca at 2.54 Å
O ×1 at 0.9210 0.5970 0.7244; neighbours 1 P at 1.51 Å, 1 Cr at 1.97 Å, 1 Ca at 2.99 Å
O ×1 at 0.1042 0.3897 0.2867; neighbours 1 P at 1.52 Å, 1 Cr at 1.97 Å, 1 Ca at 2.46 Å
O ×1 at 0.5571 0.3888 0.3427; neighbours 1 P at 1.47 Å, 1 Ca at 2.22 Å
O ×1 at 0.4490 0.5974 0.6838; neighbours 1 P at 1.47 Å, 1 Ca at 2.18 Å
O ×1 at 0.5407 0.9507 0.7365; neighbours 1 P at 1.52 Å, 1 Cr at 1.97 Å, 1 Ca at 2.54 Å
O ×1 at 0.4581 0.0565 0.2632; neighbours 1 P at 1.51 Å, 1 Cr at 1.93 Å
O ×1 at 0.3015 0.6801 0.9915; neighbours 2 P at 1.56–1.59 Å
O ×1 at 0.8358 0.0433 0.3863; neighbours 1 P at 1.56 Å, 2 Cr at 2.02–2.05 Å
O ×1 at 0.1736 0.9576 0.6223; neighbours 1 P at 1.57 Å, 2 Cr at 2.04–2.10 Å, 1 Ca at 2.65 Å
O ×1 at 0.7065 0.3293 0.0236; neighbours 2 P at 1.56–1.59 Å
Volume 242.4 Å³ per formula unit, formation energy -5310 kJ/mol